Mixtures of solids and their lowest-energy products at 0 K (computed, machine-learned potential)

2 Dy2Se3 + 3 Zr -> 4 DySe + Zr2Se + ZrSe   -1.20 ± 0.5 eV
BCl3 + PCl5: no products of lower energy found
Rh2S3 + HfS2: no products of lower energy found
WF6 + TcF4: no products of lower energy found
2 PaBr5 + Ti -> 2 PaBr4 + TiBr2   -2.38 ± 0.3 eV
ReS2 + 2 Ca -> Re + 2 CaS   -8.01 ± 0.17 eV
NdBr3 + NaBr: no products of lower energy found
IrBr3 + Tb -> Ir + TbBr3   -6.62 ± 0.1 eV

---

PtI4 + 2 Mn = Pt + 2 MnI2
Formation energies (eV): PtI4 -0.633; Mn 0.000; Pt 0.000; MnI2 -2.698.
ΔE = 1×(0.000) + 2×(-2.698) − 1×(-0.633) − 2×(0.000) ≈ -4.76 ± 0.14 eV

PtO2 + Ac2O3: no products of lower energy found

5 PI3 + 3 Ta = 5 P + 3 TaI5
Formation energies (eV): PI3 -0.242; Ta 0.000; P 0.000; TaI5 -3.041.
ΔE = 5×(0.000) + 3×(-3.041) − 5×(-0.242) − 3×(0.000) ≈ -7.91 ± 0.5 eV

4 B2O3 + 8 Nb = 5 NbB + 3 NbBO4
Formation energies (eV): B2O3 -13.4201; Nb 0.0000; NbB -1.6905; NbBO4 -16.9474.
ΔE = 5×(-1.6905) + 3×(-16.9474) − 4×(-13.4201) − 8×(0.0000) ≈ -5.61 ± 0.6 eV